LiHoO2 polymorphs (computed, ±3 kJ/mol)

A) P2_1/c, 51.0 Å³ per formula unit, energy above the lowest 0.0 kJ/mol; a = 6.142 Å, b = 6.103 Å, c = 6.238 Å, β = 119.3 °
   Li (0.792, 0.656, 0.567): 3 O at 1.90–2.01 Å
   Ho (0.733, 0.131, 0.478): 6 O at 2.20–2.32 Å
   O (0.953, 0.393, 0.763): 2 Li at 1.97–2.01 Å, 3 Ho at 2.28–2.32 Å
   O (0.487, 0.174, 0.653): 1 Li at 1.90 Å, 3 Ho at 2.20–2.27 Å

B) R-3m, 48.1 Å³ per formula unit, energy above the lowest 32.7 kJ/mol; a = 3.336 Å, c = 14.966 Å
   Li (0.667, 0.333, 0.333): 6 O at 2.33 Å
   Ho (0.333, 0.667, 0.167): 6 O at 2.26 Å
   O (0.000, 0.000, 0.246): 3 Ho at 2.26 Å, 3 Li at 2.33 Å

* * *

LiHoSn2 polymorphs

a) Fm-3m, 94.9 Å³ per formula unit, energy above the lowest 20.3 kJ/mol; a = 7.241 Å
   Li (0.500, 0.000, 0.000): 8 Sn at 3.14 Å, 6 Ho at 3.62 Å
   Ho (0.000, 0.000, 0.000): 8 Sn at 3.14 Å, 6 Li at 3.62 Å
   Sn (0.750, 0.250, 0.250): 4 Ho at 3.14 Å, 4 Li at 3.14 Å

b) Cmcm, 89.2 Å³ per formula unit, energy above the lowest 0.0 kJ/mol; a = 4.334 Å, b = 18.777 Å, c = 4.384 Å
   Li (0.000, 0.826, 0.250): 5 Sn at 2.42–2.61 Å, 4 Ho at 3.32 Å
   Ho (0.000, 0.608, 0.250): 10 Sn at 3.30–3.59 Å, 4 Li at 3.32 Å, 6 Ho at 4.33–4.60 Å
   Sn (0.000, 0.955, 0.250): 1 Li at 2.42 Å, 2 Sn at 2.77 Å, 6 Ho at 3.30–3.59 Å
   Sn (0.500, 0.749, 0.250): 4 Li at 2.60 Å, 4 Sn at 3.08 Å, 4 Ho at 3.42–3.47 Å

* * *

LiIO3 polymorphs

a) C2/m, 70.4 Å³ per formula unit, relative energy 36.8 kJ/mol; a = 10.971 Å, b = 5.465 Å, c = 5.053 Å, β = 111.6 °
   Li: 4 to 6 O at 2.00–2.31 Å
   I: 3 O at 1.81 Å
   O: 1 I at 1.81 Å, 1 to 2 Li at 2.00–2.31 Å

b) P4_2/n, 71.7 Å³ per formula unit, relative energy 0.3 kJ/mol; a = 9.696 Å, c = 6.105 Å
   Li: 4 O at 1.92–1.96 Å
   I: 3 O at 1.80 Å
   O: 1 I at 1.80 Å, 1 to 2 Li at 1.92–1.96 Å

c) Pna2_1, 70.2 Å³ per formula unit, relative energy 2.0 kJ/mol; a = 9.320 Å, b = 5.788 Å, c = 5.207 Å
   Li: 5 O at 1.95–2.10 Å
   I: 3 O at 1.79 Å
   O: 1 I at 1.79 Å, 1 to 2 Li at 1.95–2.10 Å

d) P6_3, 65.5 Å³ per formula unit, relative energy 0.0 kJ/mol; a = 5.440 Å, c = 5.110 Å
   Li: 6 O at 2.05–2.13 Å
   I: 3 O at 1.80 Å
   O: 1 I at 1.80 Å, 2 Li at 2.05–2.13 Å

e) P1, 71.6 Å³ per formula unit, relative energy 30.4 kJ/mol; a = 6.640 Å, b = 9.144 Å, c = 9.478 Å, α = 94.3 °, β = 92.7 °, γ = 90.3 °
   Li: 4 to 6 O at 1.85–2.21 Å
   I: 3 O at 1.78–1.83 Å
   O: 1 I at 1.78–1.83 Å, 0 to 3 Li at 1.85–2.21 Å

* * *

LiIO4 polymorphs (±4 kJ/mol)

A) P2_1/c, 88.2 Å³ per formula unit, energy above the lowest 14.7 kJ/mol; a = 5.026 Å, b = 8.495 Å, c = 9.032 Å, β = 113.8 °
   Li (0.287, 0.455, 0.839): 5 O at 2.03–2.10 Å
   I (0.134, 0.721, 0.545): 4 O at 1.76 Å
   O (0.200, 0.257, 0.941): 1 I at 1.76 Å, 1 Li at 2.05 Å
   O (0.074, 0.900, 0.874): 1 I at 1.77 Å, 1 Li at 2.10 Å
   O (0.390, 0.632, 0.722): 1 I at 1.76 Å, 1 Li at 2.03 Å
   O (0.284, 0.905, 0.525): 1 I at 1.78 Å, 2 Li at 2.05 Å
B) P2_1/c, 85.1 Å³ per formula unit, energy above the lowest 0.0 kJ/mol; a = 5.239 Å, b = 8.493 Å, c = 8.324 Å, β = 113.2 °
   Li (0.918, 0.036, 0.668): 5 O at 1.99–2.11 Å
   I (0.354, 0.295, 0.571): 4 O at 1.76 Å
   O (0.133, 0.372, 0.022): 1 I at 1.77 Å, 2 Li at 2.04–2.11 Å
   O (0.331, 0.102, 0.249): 1 I at 1.76 Å, 1 Li at 2.07 Å
   O (0.701, 0.265, 0.130): 1 I at 1.76 Å, 1 Li at 1.99 Å
   O (0.248, 0.079, 0.888): 1 I at 1.77 Å, 1 Li at 2.00 Å

* * *

LiIn4Ge4O14 polymorphs (±15 kJ/mol)

a) R3m, 237.1 Å³ per formula unit, energy above the lowest 0.0 kJ/mol; a = 6.922 Å, c = 17.145 Å
   Li: 7 O at 1.89–2.40 Å
   In: 8 O at 2.11–2.67 Å
   Ge: 6 O at 1.88–1.93 Å
   O: 2 to 4 In at 2.11–2.67 Å, 0 to 1 Li at 1.89–2.40 Å, 0 to 2 Ge at 1.88–1.93 Å
b) F-43m, 237.8 Å³ per formula unit, energy above the lowest 64.1 kJ/mol; a = 9.835 Å
   Li: 6 O at 1.95 Å, 4 Ge at 2.23 Å
   In: 8 O at 2.13–2.45 Å
   Ge: 6 O at 1.84–1.94 Å, 1 Li at 2.23 Å
   O: 2 to 4 In at 2.13–2.45 Å, 0 to 2 Ge at 1.84–1.94 Å, 0 to 1 Li at 1.95 Å

* * *

LiInMo2O8 polymorphs (±8 kJ/mol)

1) P2_1/c, 175.6 Å³ per formula unit, relative energy 44.8 kJ/mol; a = 7.119 Å, b = 7.945 Å, c = 12.812 Å, β = 104.3 °
   Li: 5 O at 1.97–2.27 Å
   In: 6 O at 2.10–2.18 Å
   Mo: 4 O at 1.71–1.86 Å
   O: 1 Mo at 1.71–1.86 Å, 0 to 1 Li at 1.97–2.27 Å, 0 to 2 In at 2.10–2.18 Å

2) C2/c, 134.9 Å³ per formula unit, relative energy 0.0 kJ/mol; a = 9.481 Å, b = 11.450 Å, c = 4.971 Å, β = 91.4 °
   Li: 6 O at 2.06–2.21 Å
   In: 6 O at 2.09–2.26 Å
   Mo: 6 O at 1.71–2.33 Å
   O: 1 to 2 Mo at 1.71–2.33 Å, 0 to 2 Li at 2.06–2.21 Å, 0 to 2 In at 2.09–2.26 Å